## Crystal structure (calculated, from a machine-learned potential, ±0.03 eV/atom)

Rb3Y2B3O9
Space group Pna2_1 (No. 33), 68 atoms in the conventional cell
Cell: a = 8.652 Å, b = 9.538 Å, c = 12.145 Å
Rb ×4 at 0.3537 0.8577 0.7428; neighbours 11 O at 2.70–3.76 Å
Rb ×4 at 0.2062 0.5308 0.5787; neighbours 9 O at 2.79–3.47 Å
Rb ×4 at 0.0946 0.1955 0.5928; neighbours 11 O at 2.83–3.64 Å
Y ×4 at 0.0095 0.0082 0.3308; neighbours 6 O at 2.17–2.32 Å
Y ×4 at 0.6423 0.1130 0.8976; neighbours 7 O at 2.20–2.50 Å
B ×4 at 0.1364 0.6764 0.9075; neighbours 3 O at 1.37–1.40 Å
B ×4 at 0.1690 0.6970 0.2870; neighbours 3 O at 1.35–1.40 Å
B ×4 at 0.0377 0.8469 0.5646; neighbours 3 O at 1.37–1.38 Å
O ×4 at 0.4740 0.4039 0.1681; neighbours 1 B at 1.37 Å, 1 Y at 2.17 Å, 4 Rb at 2.99–3.04 Å
O ×4 at 0.5393 0.8792 0.2708; neighbours 1 B at 1.35 Å, 1 Y at 2.20 Å, 3 Rb at 2.70–3.47 Å
O ×4 at 0.3780 0.4183 0.9856; neighbours 1 B at 1.38 Å, 2 Y at 2.28–2.32 Å, 2 Rb at 2.96–3.76 Å
O ×4 at 0.3040 0.6429 0.3340; neighbours 1 B at 1.40 Å, 2 Y at 2.29–2.50 Å, 3 Rb at 3.10–3.27 Å
O ×4 at 0.2524 0.1107 0.3410; neighbours 1 B at 1.40 Å, 2 Y at 2.32–2.42 Å, 4 Rb at 2.80–3.62 Å
O ×4 at 0.9637 0.7253 0.5377; neighbours 1 B at 1.37 Å, 1 Y at 2.21 Å, 3 Rb at 2.78–3.26 Å
O ×4 at 0.6203 0.6798 0.9111; neighbours 1 B at 1.38 Å, 1 Y at 2.21 Å, 5 Rb at 2.89–3.52 Å
O ×4 at 0.9573 0.4113 0.4668; neighbours 1 B at 1.37 Å, 1 Y at 2.27 Å, 4 Rb at 2.79–3.64 Å
O ×4 at 0.6740 0.6610 0.2593; neighbours 1 B at 1.40 Å, 2 Y at 2.32–2.36 Å, 3 Rb at 3.04–3.16 Å
Volume 250.5 Å³ per formula unit, formation energy -2.991 eV/atom


## Crystal structures (±0.03 eV per atom)

RbZn4B3O9
Space group P2/c (No. 13), 34 atoms in the conventional cell
Cell: a = 6.835 Å, b = 4.993 Å, c = 12.679 Å, β = 92.55 °
Rb ×2 at 0.0000 0.2754 0.7500; neighbours 12 O at 2.98–3.71 Å
Zn ×4 at 0.5122 0.3497 0.8752; neighbours 4 O at 1.93–1.96 Å
Zn ×4 at 0.7909 0.8346 0.9389; neighbours 4 O at 1.91–1.98 Å
B ×2 at 0.5000 0.8458 0.7500; neighbours 3 O at 1.37 Å
B ×4 at 0.8103 0.6540 0.5468; neighbours 3 O at 1.34–1.40 Å
O ×2 at 0.5000 0.1224 0.7500; neighbours 1 B at 1.38 Å, 2 Zn at 1.95 Å, 2 Rb at 3.50 Å
O ×4 at 0.7269 0.2049 0.9618; neighbours 1 B at 1.39 Å, 2 Zn at 1.93 Å, 1 Rb at 3.36 Å
O ×4 at 0.5924 0.7083 0.8315; neighbours 1 B at 1.37 Å, 2 Zn at 1.96–1.98 Å, 1 Rb at 3.71 Å
O ×4 at 0.7382 0.3944 0.5618; neighbours 1 B at 1.40 Å, 2 Zn at 1.93–1.98 Å, 1 Rb at 2.98 Å
O ×4 at 0.9554 0.7551 0.6095; neighbours 1 B at 1.34 Å, 1 Zn at 1.91 Å, 2 Rb at 2.99–3.16 Å
Volume 216.1 Å³ per formula unit, formation energy −38.98 eV per formula unit

---

BSbO3
Space group R3m (No. 160), 15 atoms in the conventional cell
Cell: a = 5.115 Å, c = 8.408 Å
B ×3 at 0.6667 0.3333 0.7477; neighbours 3 O at 1.37 Å
Sb ×3 at 0.6667 0.3333 0.2115; neighbours 3 O at 1.99 Å
O ×9 at 0.8213 0.1787 0.7357; neighbours 1 B at 1.37 Å, 1 Sb at 1.99 Å
Volume 63.5 Å³ per formula unit, formation energy −9.99 eV per formula unit

---

Sc3B5O12
Space group Pmna (No. 53), 80 atoms in the conventional cell
Cell: a = 12.402 Å, b = 4.418 Å, c = 12.158 Å
Sc ×4 at 0.1301 0.5000 0.5000; neighbours 8 O at 2.08–2.30 Å
Sc ×8 at 0.3643 0.4884 0.3046; neighbours 8 O at 2.07–2.52 Å
B ×4 at 0.3376 0.0000 0.5000; neighbours 4 O at 1.45–1.47 Å
B ×8 at 0.2978 0.9577 0.1499; neighbours 4 O at 1.42–1.51 Å
B ×4 at 0.0000 0.9678 0.6459; neighbours 4 O at 1.42–1.55 Å
B ×4 at 0.0000 0.0393 0.1308; neighbours 4 O at 1.40–1.54 Å
O ×4 at 0.0000 0.7392 0.5637; neighbours 1 B at 1.42 Å, 2 Sc at 2.08 Å
O ×4 at 0.0000 0.7245 0.1448; neighbours 1 B at 1.40 Å, 2 Sc at 2.07 Å
O ×8 at 0.2963 0.2801 0.1530; neighbours 1 B at 1.42 Å, 3 Sc at 2.23–2.29 Å
O ×8 at 0.4055 0.8265 0.1427; neighbours 2 B at 1.46–1.48 Å, 2 Sc at 2.30–2.52 Å
O ×8 at 0.4031 0.8339 0.5782; neighbours 2 B at 1.45–1.47 Å, 1 Sc at 2.07 Å
O ×4 at 0.2500 0.8208 0.2500; neighbours 2 B at 1.48 Å, 2 Sc at 2.15 Å
O ×4 at 0.5000 0.2009 0.2574; neighbours 2 B at 1.54 Å, 2 Sc at 2.19 Å
O ×8 at 0.2667 0.7955 0.4375; neighbours 2 B at 1.47–1.51 Å, 2 Sc at 2.27–2.43 Å
Volume 166.6 Å³ per formula unit, formation energy −64.99 eV per formula unit